Relaxed crystal structures (calculated, ±0.05 eV/atom)

K4TiSn3P4O20
Space group P2_1 (No. 4), 64 atoms in the conventional cell
Cell: a = 6.467 Å, b = 10.693 Å, c = 13.008 Å, β = 90.26 °
K ×2 at 0.7209 0.2988 0.1180; neighbours 8 O at 2.64–3.05 Å
K ×2 at 0.2221 0.7979 0.3714; neighbours 8 O at 2.69–2.97 Å
K ×2 at 0.8023 0.0572 0.3901; neighbours 9 O at 2.70–3.16 Å
K ×2 at 0.2974 0.5496 0.1038; neighbours 9 O at 2.70–3.20 Å
Ti ×2 at 0.0007 0.9996 0.1330; neighbours 6 O at 1.80–2.13 Å
Sn ×2 at 0.5004 0.5004 0.3733; neighbours 6 O at 1.96–2.10 Å
Sn ×2 at 0.2490 0.2503 0.2513; neighbours 6 O at 1.96–2.08 Å
Sn ×2 at 0.7384 0.7481 0.2447; neighbours 6 O at 1.95–2.13 Å
P ×2 at 0.1542 0.2502 0.0001; neighbours 4 O at 1.53–1.55 Å
P ×2 at 0.6615 0.7513 0.4994; neighbours 4 O at 1.53 Å
P ×2 at 0.9966 0.5018 0.3230; neighbours 4 O at 1.53 Å
P ×2 at 0.4979 0.0031 0.1792; neighbours 4 O at 1.52–1.54 Å
O ×2 at 0.3015 0.2243 0.9095; neighbours 1 P at 1.54 Å, 1 Sn at 2.04 Å, 1 K at 3.20 Å
O ×2 at 0.8035 0.7300 0.5921; neighbours 1 P at 1.53 Å, 1 Sn at 2.08 Å, 1 K at 3.16 Å
O ×2 at 0.2961 0.2727 0.0943; neighbours 1 P at 1.55 Å, 1 Sn at 2.08 Å, 2 K at 2.78–2.96 Å
O ×2 at 0.7987 0.7703 0.4047; neighbours 1 P at 1.53 Å, 1 Sn at 2.13 Å, 2 K at 2.79–3.07 Å
O ×2 at 0.8121 0.4801 0.3937; neighbours 1 P at 1.53 Å, 1 Sn at 2.04 Å
O ×2 at 0.3047 0.9824 0.1138; neighbours 1 P at 1.52 Å, 1 Ti at 1.99 Å
O ×2 at 0.0283 0.3905 0.2505; neighbours 1 P at 1.53 Å, 1 Sn at 2.07 Å, 2 K at 2.80–3.10 Å
O ×2 at 0.5305 0.8923 0.2529; neighbours 1 P at 1.54 Å, 1 Sn at 2.05 Å, 2 K at 2.72–3.06 Å
O ×2 at 0.5067 0.6362 0.2708; neighbours 2 Sn at 1.95–1.97 Å, 2 K at 2.72–2.85 Å
O ×2 at 0.0275 0.1259 0.2256; neighbours 1 Ti at 1.82 Å, 1 Sn at 1.98 Å, 2 K at 2.70–3.05 Å
O ×2 at 0.1827 0.5250 0.3942; neighbours 1 P at 1.53 Å, 1 Sn at 2.09 Å, 2 K at 2.83–2.94 Å
O ×2 at 0.6868 0.0237 0.1108; neighbours 1 P at 1.53 Å, 1 Ti at 2.07 Å, 2 K at 2.81–2.95 Å
O ×2 at 0.4698 0.3744 0.2653; neighbours 2 Sn at 1.96 Å, 2 K at 2.64–3.02 Å
O ×2 at 0.9558 0.8799 0.2274; neighbours 1 Ti at 1.80 Å, 1 Sn at 2.00 Å, 2 K at 2.69–3.01 Å
O ×2 at 0.0090 0.1396 0.0171; neighbours 1 P at 1.53 Å, 1 Ti at 2.13 Å, 2 K at 2.70–2.85 Å
O ×2 at 0.5125 0.6398 0.4865; neighbours 1 P at 1.54 Å, 1 Sn at 2.10 Å, 2 K at 2.74–2.93 Å
O ×2 at 0.0266 0.3694 0.9835; neighbours 1 P at 1.53 Å, 1 Ti at 2.07 Å, 2 K at 2.75–3.03 Å
O ×2 at 0.5259 0.8694 0.5107; neighbours 1 P at 1.54 Å, 1 Sn at 2.07 Å, 2 K at 2.77–3.12 Å
O ×2 at 0.9691 0.6163 0.2525; neighbours 1 P at 1.54 Å, 1 Sn at 2.05 Å, 2 K at 2.97 Å
O ×2 at 0.4752 0.1171 0.2509; neighbours 1 P at 1.54 Å, 1 Sn at 2.04 Å, 2 K at 2.85–3.05 Å
Volume 449.7 Å³ per formula unit, formation energy -2.525 eV/atom

SrZn2As2
Space group P-3m1 (No. 164), 5 atoms in the conventional cell
Cell: a = 4.206 Å, c = 7.232 Å
Sr ×1 at 0.0000 0.0000 0.0000; neighbours 6 As at 3.11 Å, 6 Zn at 3.62 Å, 6 Sr at 4.21 Å
Zn ×2 at 0.6667 0.3333 0.3717; neighbours 4 As at 2.54–2.60 Å, 3 Sr at 3.62 Å
As ×2 at 0.6667 0.3333 0.7306; neighbours 4 Zn at 2.54–2.60 Å, 3 Sr at 3.11 Å
Volume 110.8 Å³ per formula unit, formation energy -0.816 eV/atom
Same arrangement of atoms: SrZn2Sb2, CaBe2P2, EuZn2Sb2

Cs2Cu3SnF12
Space group R-3m (No. 166), 54 atoms in the conventional cell
Cell: a = 7.095 Å, c = 20.211 Å
Cs ×6 at 0.0000 0.0000 0.8945; neighbours 15 F at 3.08–3.58 Å
Cu ×9 at 0.8333 0.1667 0.6667; neighbours 6 F at 1.89–2.32 Å
Sn ×3 at 0.6667 0.3333 0.8333; neighbours 6 F at 1.96 Å
F ×18 at 0.7402 0.8701 0.6829; neighbours 2 Cu at 1.89 Å, 2 Cs at 3.08–3.51 Å
F ×18 at 0.9315 0.4657 0.8871; neighbours 1 Sn at 1.96 Å, 1 Cu at 2.32 Å, 3 Cs at 3.39–3.58 Å
Volume 293.7 Å³ per formula unit, formation energy -2.438 eV/atom
Same arrangement of atoms: Cs2Cu3ZrF12

Li4Cr3Ti2Sn3O16
Space group Cm (No. 8), 56 atoms in the conventional cell
Cell: a = 10.351 Å, b = 6.009 Å, c = 9.519 Å, β = 90.90 °
Li ×2 at 0.1711 0.5000 0.1105; neighbours 4 O at 1.96–2.04 Å
Li ×2 at 0.4830 0.5000 0.0109; neighbours 4 O at 1.76–2.15 Å
Li ×2 at 0.4930 0.5000 0.4994; neighbours 4 O at 1.73–1.99 Å
Li ×2 at 0.8348 0.5000 0.6004; neighbours 4 O at 1.93–2.03 Å
Ti ×2 at 0.1750 0.5000 0.5005; neighbours 6 O at 1.85–2.20 Å
Ti ×2 at 0.8402 0.5000 0.0158; neighbours 6 O at 2.03–2.11 Å
Cr ×2 at 0.3311 0.5000 0.7826; neighbours 6 O at 1.97–2.02 Å
Cr ×4 at 0.9158 0.7407 0.2868; neighbours 6 O at 1.96–2.12 Å
Sn ×4 at 0.0841 0.7465 0.7849; neighbours 6 O at 2.03–2.07 Å
Sn ×2 at 0.6705 0.5000 0.2861; neighbours 6 O at 2.00–2.12 Å
O ×4 at 0.0833 0.7482 0.4080; neighbours 1 Ti at 1.97 Å, 1 Li at 1.99 Å, 1 Cr at 2.07 Å, 1 Sn at 2.12 Å
O ×2 at 0.0179 0.5000 0.6530; neighbours 1 Li at 1.95 Å, 2 Sn at 2.05 Å, 1 Ti at 2.20 Å
O ×2 at 0.1726 0.5000 0.8984; neighbours 1 Cr at 1.99 Å, 1 Li at 2.02 Å, 2 Sn at 2.04 Å
O ×2 at 0.4954 0.5000 0.6816; neighbours 1 Li at 1.73 Å, 1 Cr at 1.97 Å, 2 Sn at 2.03 Å
O ×2 at 0.4947 0.5000 0.1955; neighbours 1 Li at 1.76 Å, 2 Cr at 1.97 Å, 1 Sn at 2.00 Å
O ×4 at 0.2412 0.7159 0.6543; neighbours 1 Cr at 2.00 Å, 1 Li at 2.03 Å, 1 Ti at 2.06 Å, 1 Sn at 2.07 Å
O ×2 at 0.6638 0.5000 0.9034; neighbours 2 Sn at 2.06 Å, 1 Ti at 2.10 Å, 1 Li at 2.15 Å
O ×2 at 0.3291 0.5000 0.4039; neighbours 1 Ti at 1.85 Å, 1 Li at 1.91 Å, 2 Cr at 2.12 Å
O ×4 at 0.7634 0.7261 0.1618; neighbours 1 Li at 1.96 Å, 1 Cr at 1.96 Å, 1 Sn at 2.05 Å, 1 Ti at 2.11 Å
O ×2 at 0.8387 0.5000 0.3975; neighbours 1 Li at 1.93 Å, 2 Cr at 1.97 Å, 1 Sn at 2.02 Å
O ×4 at 0.9178 0.7592 0.8978; neighbours 1 Li at 1.92 Å, 1 Cr at 2.02 Å, 1 Sn at 2.04 Å, 1 Ti at 2.09 Å
O ×2 at 0.9812 0.5000 0.1657; neighbours 2 Cr at 1.98 Å, 1 Ti at 2.03 Å, 1 Li at 2.04 Å
Volume 296.0 Å³ per formula unit, formation energy -2.388 eV/atom

* * *

Relaxed crystal structures (±0.05 eV per atom)

### TiMn2Re
Space group Fm-3m (No. 225), 16 atoms in the conventional cell
Cell: a = 5.918 Å
Ti ×4 at 0.0000 0.5000 0.0000; neighbours 8 Mn at 2.56 Å, 6 Re at 2.96 Å
Mn ×8 at 0.2500 0.2500 0.2500; neighbours 4 Ti at 2.56 Å, 4 Re at 2.56 Å, 6 Mn at 2.96 Å
Re ×4 at 0.0000 0.0000 0.0000; neighbours 8 Mn at 2.56 Å, 6 Ti at 2.96 Å
Volume 51.8 Å³ per formula unit, formation energy -0.52 eV per formula unit
Same arrangement of atoms: MgErCd2, CrCo2In, Tm2IrAg, OsCoAl2

---

### Ag3FeH6C6N8
Space group Cc (No. 9), 96 atoms in the conventional cell
Cell: a = 9.306 Å, b = 12.216 Å, c = 12.541 Å, β = 96.24 °
Fe ×4 at 0.2440 0.7549 0.5075; neighbours 6 C at 1.92 Å
Ag ×4 at 0.7083 0.3293 0.1003; neighbours 4 N at 2.17–2.49 Å
Ag ×4 at 0.2857 0.6566 0.9081; neighbours 4 N at 2.16–2.56 Å
Ag ×4 at 0.3081 0.5449 0.2244; neighbours 2 N at 2.13 Å
H ×4 at 0.5902 0.5686 0.2067; neighbours 1 N at 1.02 Å
H ×4 at 0.5745 0.4903 0.3104; neighbours 1 N at 1.02 Å
H ×4 at 0.0588 0.1229 0.3216; neighbours 1 N at 1.02 Å
H ×4 at 0.0381 0.4603 0.1809; neighbours 1 N at 1.01 Å
H ×4 at 0.0615 0.5587 0.0966; neighbours 1 N at 1.02 Å
H ×4 at 0.0240 0.5888 0.2172; neighbours 1 N at 1.02 Å
C ×4 at 0.0463 0.7340 0.5333; neighbours 1 N at 1.17 Å, 1 Fe at 1.92 Å
C ×4 at 0.9419 0.2745 0.4809; neighbours 1 N at 1.17 Å, 1 Fe at 1.92 Å
C ×4 at 0.1958 0.7751 0.3558; neighbours 1 N at 1.16 Å, 1 Fe at 1.92 Å
C ×4 at 0.7899 0.2374 0.6602; neighbours 1 N at 1.16 Å, 1 Fe at 1.93 Å
C ×4 at 0.7114 0.4090 0.5250; neighbours 1 N at 1.16 Å, 1 Fe at 1.92 Å
C ×4 at 0.2744 0.6004 0.4892; neighbours 1 N at 1.16 Å, 1 Fe at 1.93 Å
N ×4 at 0.9268 0.7238 0.5514; neighbours 1 C at 1.17 Å, 2 Ag at 2.28–2.56 Å
N ×4 at 0.0620 0.2839 0.4634; neighbours 1 C at 1.17 Å, 2 Ag at 2.38–2.49 Å
N ×4 at 0.1713 0.7892 0.2639; neighbours 1 C at 1.16 Å, 1 Ag at 2.17 Å
N ×4 at 0.8088 0.2262 0.7528; neighbours 1 C at 1.16 Å, 1 Ag at 2.16 Å
N ×4 at 0.6881 0.5013 0.5381; neighbours 1 C at 1.16 Å, 1 Ag at 2.21 Å
N ×4 at 0.2928 0.5075 0.4758; neighbours 1 C at 1.16 Å, 1 Ag at 2.18 Å
N ×4 at 0.0348 0.0586 0.2715; neighbours 3 H at 1.02 Å, 1 Ag at 2.13 Å
N ×4 at 0.0805 0.5363 0.1748; neighbours 3 H at 1.01 Å, 1 Ag at 2.14 Å
Volume 354.3 Å³ per formula unit, formation energy 4.29 eV per formula unit

---

### MgBi3
Space group P6_3/mmc (No. 194), 8 atoms in the conventional cell
Cell: a = 6.913 Å, c = 5.539 Å
Mg ×2 at 0.3333 0.6667 0.7500; neighbours 12 Bi at 3.36–3.46 Å
Bi ×6 at 0.3493 0.1747 0.7500; neighbours 8 Bi at 3.29–3.62 Å, 4 Mg at 3.36–3.46 Å
Volume 114.6 Å³ per formula unit, formation energy 0.13 eV per formula unit
Same arrangement of atoms: Pd3Hg, Sc3Te, VPd3, YLu3

---

### KAsF6
Space group R-3 (No. 148), 24 atoms in the conventional cell
Cell: a = 7.236 Å, c = 7.120 Å
K ×3 at 0.0000 0.0000 0.5000; neighbours 12 F at 2.83–2.91 Å
As ×3 at 0.3333 0.6667 0.6667; neighbours 6 F at 1.72 Å
F ×18 at 0.8131 0.2612 0.4750; neighbours 1 As at 1.72 Å, 2 K at 2.83–2.91 Å
Volume 107.6 Å³ per formula unit, formation energy -21.13 eV per formula unit
Same arrangement of atoms: CsSbF6, RbSbF6, CsAsF6, RbAsF6